## Polymorphs of Li7CoO4F2 (calculated, ±7 meV/atom)

a) P1, 126.9 Å³ per formula unit, energy above the lowest 18 meV/atom; a = 5.568 Å, b = 5.748 Å, c = 9.180 Å, α = 99.5 °, β = 92.3 °, γ = 117.9 °
   Li: 1 to 4 O at 1.82–2.47 Å, 1 to 3 F at 1.83–2.05 Å
   Co: 3 to 5 O at 1.76–2.03 Å
   O: 3 to 6 Li at 1.82–2.47 Å, 1 Co at 1.76–2.03 Å
   F: 5 to 6 Li at 1.83–2.05 Å
b) P1, 128.1 Å³ per formula unit, energy above the lowest 11 meV/atom; a = 5.202 Å, b = 5.663 Å, c = 9.861 Å, α = 76.1 °, β = 86.5 °, γ = 65.4 °
   Li: 0 to 3 F at 1.77–2.34 Å, 1 to 4 O at 1.83–2.26 Å
   Co: 4 O at 1.82–1.93 Å
   O: 4 to 6 Li at 1.83–2.26 Å, 1 Co at 1.82–1.93 Å
   F: 4 to 6 Li at 1.77–2.34 Å
c) P1, 132.4 Å³ per formula unit, energy above the lowest 0 meV/atom; a = 5.159 Å, b = 5.676 Å, c = 10.197 Å, α = 75.5 °, β = 89.1 °, γ = 66.9 °
   Li: 0 to 3 F at 1.78–2.10 Å, 1 to 4 O at 1.81–2.26 Å
   Co: 4 O at 1.80–1.91 Å
   O: 3 to 5 Li at 1.81–2.26 Å, 1 Co at 1.80–1.91 Å
   F: 4 to 5 Li at 1.78–2.10 Å

---

## Polymorphs of Li7Fe4P6O24

1) P1, 447.5 Å³ per formula unit, relative energy 0 meV/atom; a = 8.277 Å, b = 8.282 Å, c = 8.874 Å, α = 62.6 °, β = 90.0 °, γ = 60.1 °
   Li: 3 to 4 O at 1.88–2.41 Å
   Fe: 6 O at 1.88–2.20 Å
   P: 4 O at 1.51–1.55 Å
   O: 1 P at 1.51–1.55 Å, 0 to 2 Li at 1.88–2.41 Å, 1 Fe at 1.88–2.20 Å
2) Cc, 453.5 Å³ per formula unit, relative energy 19 meV/atom; a = 13.961 Å, b = 13.433 Å, c = 9.687 Å, β = 93.1 °
   Li: 3 to 6 O at 1.86–2.35 Å
   Fe: 6 O at 1.94–2.06 Å
   P: 4 O at 1.53–1.55 Å
   O: 1 P at 1.53–1.55 Å, 0 to 3 Li at 1.86–2.35 Å, 0 to 2 Fe at 1.94–2.06 Å

---

## Polymorphs of Li7Fe5O12

A) C2, 209.0 Å³ per formula unit, energy above the lowest 0 meV/atom; a = 5.038 Å, b = 8.724 Å, c = 9.658 Å, β = 100.0 °
   Li: 6 O at 2.01–2.24 Å
   Fe: 6 O at 1.88–2.02 Å
   O: 2 to 3 Fe at 1.88–2.02 Å, 3 to 4 Li at 2.01–2.24 Å
B) C2, 203.8 Å³ per formula unit, energy above the lowest 5 meV/atom; a = 5.117 Å, b = 8.542 Å, c = 9.428 Å, β = 98.4 °
   Li: 6 O at 1.95–2.35 Å
   Fe: 6 O at 1.87–2.07 Å
   O: 2 to 3 Fe at 1.87–2.07 Å, 3 to 4 Li at 1.95–2.35 Å

---

## Polymorphs of Li7Mn11O24

1) P-1, 405.2 Å³ per formula unit, relative energy 1 meV/atom; a = 5.686 Å, b = 5.791 Å, c = 14.077 Å, α = 91.3 °, β = 90.2 °, γ = 119.0 °
   Li: 4 to 6 O at 1.88–2.08 Å
   Mn: 6 O at 1.81–2.16 Å, 0 to 2 Mn at 2.80 Å
   O: 2 to 3 Mn at 1.81–2.16 Å, 1 to 2 Li at 1.88–2.08 Å
2) P-1, 404.3 Å³ per formula unit, relative energy 0 meV/atom; a = 5.707 Å, b = 5.760 Å, c = 42.420 Å, α = 89.1 °, β = 89.7 °, γ = 60.4 °
   Li: 4 to 6 O at 1.87–2.07 Å
   Mn: 6 O at 1.80–2.21 Å, 0 to 2 Mn at 2.81 Å
   O: 2 to 3 Mn at 1.80–2.21 Å, 1 to 2 Li at 1.87–2.07 Å
3) C2/m, 404.2 Å³ per formula unit, relative energy 27 meV/atom; a = 18.799 Å, b = 5.663 Å, c = 8.355 Å, β = 114.6 °
   Li: 4 to 6 O at 1.80–2.14 Å
   Mn: 6 O at 1.84–2.24 Å, 0 to 1 Mn at 2.78 Å
   O: 2 to 3 Mn at 1.84–2.24 Å, 1 to 2 Li at 1.80–2.14 Å

---

## Polymorphs of Li7Mn4P8O28 (±30 kJ/mol)

a) P1, 509.2 Å³ per formula unit, relative energy 0.0 kJ/mol; a = 9.654 Å, b = 9.723 Å, c = 11.092 Å, α = 102.0 °, β = 90.8 °, γ = 90.0 °
   Li: 4 to 5 O at 1.85–2.46 Å
   Mn: 5 to 6 O at 1.88–2.57 Å
   P: 4 O at 1.47–1.61 Å
   O: 1 to 2 P at 1.47–1.61 Å, 0 to 2 Li at 1.85–2.46 Å, 0 to 2 Mn at 1.88–2.57 Å
b) P1, 511.3 Å³ per formula unit, relative energy 20.3 kJ/mol; a = 9.668 Å, b = 9.744 Å, c = 11.119 Å, α = 77.5 °, β = 90.0 °, γ = 89.3 °
   Li: 3 to 5 O at 1.80–2.46 Å
   Mn: 5 to 6 O at 1.87–2.65 Å
   P: 4 O at 1.47–1.62 Å
   O: 1 to 2 P at 1.47–1.62 Å, 0 to 2 Li at 1.80–2.46 Å, 0 to 2 Mn at 1.87–2.65 Å
c) Pc, 516.7 Å³ per formula unit, relative energy 30.7 kJ/mol; a = 11.094 Å, b = 9.772 Å, c = 9.784 Å, β = 103.0 °
   Li: 4 to 5 O at 1.79–2.46 Å
   Mn: 5 to 6 O at 1.86–2.60 Å
   P: 4 O at 1.47–1.62 Å
   O: 1 to 2 P at 1.47–1.62 Å, 0 to 2 Li at 1.79–2.46 Å, 0 to 2 Mn at 1.86–2.60 Å

---

## Polymorphs of Li7Mn7P6O24F3 (±7 kcal/mol)

A) P6_3, 504.1 Å³ per formula unit, energy above the lowest 0.0 kcal/mol; a = 13.534 Å, c = 6.356 Å
   Li: 0 to 5 O at 2.02–2.37 Å, 0 to 3 F at 1.87 Å
   Mn: 5 to 6 O at 2.10–2.27 Å, 0 to 1 F at 2.19 Å
   P: 4 O at 1.52–1.57 Å
   O: 1 P at 1.52–1.57 Å, 1 Li at 2.02–2.37 Å, 1 to 2 Mn at 2.10–2.27 Å
   F: 2 Li at 1.87 Å, 2 Mn at 2.19 Å
B) P6_3, 544.9 Å³ per formula unit, energy above the lowest 40.1 kcal/mol; a = 13.049 Å, c = 7.391 Å
   Li: 3 to 4 O at 1.87–2.41 Å, 0 to 1 F at 2.06 Å
   Mn: 3 to 4 O at 2.04–2.13 Å, 0 to 3 F at 2.06–2.24 Å
   P: 4 O at 1.53 Å
   O: 1 P at 1.53 Å, 1 to 2 Li at 1.87–2.41 Å, 1 Mn at 2.04–2.13 Å
   F: 1 Li at 2.06 Å, 3 Mn at 2.06–2.24 Å